Relaxed crystal structures (calculated, machine-learned potential, ±0.05 eV per atom)

Na5In3HfSi3S3O24
Space group P1 (No. 1), 117 atoms in the conventional cell
Cell: a = 8.925 Å, b = 8.934 Å, c = 22.500 Å, α = 90.08 °, β = 90.10 °, γ = 119.85 °
Na: neighbours 4 to 8 O at 2.25–3.05 Å
Hf: neighbours 6 O at 1.98–2.25 Å
In: neighbours 6 O at 1.99–2.41 Å
Si: neighbours 4 O at 1.58–1.67 Å
S: neighbours 4 O at 1.45–1.50 Å
O: neighbours 0 to 1 S at 1.45–1.50 Å, 0 to 1 In at 1.99–2.41 Å, 0 to 3 Na at 2.25–3.05 Å, 0 to 1 Si at 1.58–1.67 Å, 0 to 1 Hf at 1.98–2.25 Å
Volume 518.7 Å³ per formula unit, formation energy -90.31 eV per formula unit

NaInHfSiS2O12
Space group Cc (No. 9), 216 atoms in the conventional cell
Cell: a = 15.185 Å, b = 8.730 Å, c = 22.951 Å, β = 90.24 °
Na ×4 at 0.0693 0.0790 0.4897; neighbours 5 O at 2.30–2.67 Å
Na ×4 at 0.1611 0.5295 0.1653; neighbours 5 O at 2.24–2.74 Å
Na ×4 at 0.3613 0.9904 0.8326; neighbours 5 O at 2.25–2.83 Å
Hf ×4 at 0.0035 0.0081 0.6455; neighbours 6 O at 1.91–2.21 Å
Hf ×4 at 0.1569 0.4990 0.3107; neighbours 6 O at 1.91–2.25 Å
Hf ×4 at 0.3344 0.0044 0.9821; neighbours 6 O at 1.98–2.16 Å
In ×4 at 0.4955 0.4861 0.3529; neighbours 6 O at 1.97–2.28 Å
In ×4 at 0.1587 0.5233 0.0170; neighbours 6 O at 2.00–2.21 Å
In ×4 at 0.3322 0.9940 0.6890; neighbours 6 O at 1.95–2.26 Å
Si ×4 at 0.4981 0.7963 0.7519; neighbours 4 O at 1.59–1.64 Å
Si ×4 at 0.0147 0.3409 0.4164; neighbours 4 O at 1.60–1.65 Å
Si ×4 at 0.1923 0.8494 0.0876; neighbours 4 O at 1.58–1.66 Å
S ×4 at 0.3504 0.3556 0.7515; neighbours 4 O at 1.45–1.48 Å
S ×4 at 0.1428 0.8518 0.7488; neighbours 4 O at 1.45–1.49 Å
S ×4 at 0.1685 0.7763 0.4178; neighbours 4 O at 1.45–1.48 Å
S ×4 at 0.3075 0.3382 0.4126; neighbours 4 O at 1.45–1.50 Å
S ×4 at 0.3301 0.2934 0.0836; neighbours 4 O at 1.45–1.48 Å
S ×4 at 0.4797 0.8596 0.0846; neighbours 4 O at 1.46–1.48 Å
O ×4 at 0.0090 0.1795 0.6972; neighbours 1 Si at 1.63 Å, 1 Hf at 1.91 Å
O ×4 at 0.3982 0.4102 0.7001; neighbours 1 S at 1.47 Å, 1 Hf at 2.21 Å
O ×4 at 0.0960 0.8726 0.6926; neighbours 1 S at 1.48 Å, 1 Hf at 2.13 Å
O ×4 at 0.0044 0.7864 0.3136; neighbours 1 Si at 1.59 Å, 1 In at 1.97 Å
O ×4 at 0.0852 0.1142 0.2971; neighbours 1 S at 1.45 Å, 1 In at 2.18 Å
O ×4 at 0.3890 0.5883 0.3055; neighbours 1 S at 1.45 Å, 1 In at 2.14 Å
O ×4 at 0.1842 0.6963 0.3620; neighbours 1 S at 1.48 Å, 1 Hf at 2.13 Å
O ×4 at 0.0705 0.4165 0.3622; neighbours 1 Si at 1.65 Å, 1 Hf at 1.91 Å
O ×4 at 0.2630 0.3798 0.3578; neighbours 1 S at 1.47 Å, 1 Hf at 2.20 Å
O ×4 at 0.1319 0.3281 0.9607; neighbours 1 S at 1.45 Å, 1 In at 2.18 Å
O ×4 at 0.2677 0.5848 0.9621; neighbours 1 S at 1.45 Å, 1 In at 2.15 Å
O ×4 at 0.0694 0.6534 0.9763; neighbours 1 Si at 1.60 Å, 1 In at 2.00 Å, 1 Na at 2.36 Å
O ×4 at 0.3631 0.1796 0.0410; neighbours 1 S at 1.48 Å, 1 Hf at 2.09 Å
O ×4 at 0.2352 0.9218 0.0282; neighbours 1 Si at 1.64 Å, 1 Hf at 1.98 Å, 1 Na at 2.67 Å
O ×4 at 0.4310 0.8869 0.0295; neighbours 1 S at 1.48 Å, 1 Hf at 2.09 Å
O ×4 at 0.3104 0.7794 0.6391; neighbours 1 S at 1.46 Å, 1 In at 2.22 Å
O ×4 at 0.4440 0.0485 0.6319; neighbours 1 S at 1.46 Å, 1 In at 2.20 Å
O ×4 at 0.2467 0.1148 0.6449; neighbours 1 Si at 1.58 Å, 1 In at 1.95 Å
O ×4 at 0.4014 0.5935 0.5913; neighbours 1 S at 1.48 Å, 1 Hf at 2.12 Å
O ×4 at 0.4724 0.3042 0.5967; neighbours 1 S at 1.46 Å, 1 Hf at 2.15 Å
O ×4 at 0.0935 0.0708 0.5900; neighbours 1 Si at 1.66 Å, 1 Hf at 1.95 Å, 1 Na at 2.33 Å
O ×4 at 0.1099 0.9072 0.4102; neighbours 1 S at 1.46 Å, 1 In at 2.28 Å, 1 Na at 2.44 Å
O ×4 at 0.4954 0.6620 0.4076; neighbours 1 Si at 1.60 Å, 1 In at 1.98 Å, 1 Na at 2.30 Å
O ×4 at 0.4006 0.3752 0.4113; neighbours 1 S at 1.45 Å, 1 In at 2.20 Å
O ×4 at 0.0812 0.5846 0.2496; neighbours 1 Si at 1.64 Å, 1 Hf at 1.96 Å, 1 Na at 2.34 Å
O ×4 at 0.1679 0.3126 0.2513; neighbours 1 S at 1.49 Å, 1 Hf at 2.13 Å, 1 Na at 2.74 Å
O ×4 at 0.2589 0.5859 0.2483; neighbours 1 S at 1.48 Å, 1 Hf at 2.25 Å, 1 Na at 2.46 Å
O ×4 at 0.2518 0.3666 0.0608; neighbours 1 S at 1.45 Å, 1 In at 2.21 Å
O ×4 at 0.1826 0.6665 0.0839; neighbours 1 Si at 1.61 Å, 1 In at 2.01 Å, 1 Na at 2.24 Å
O ×4 at 0.0725 0.3994 0.0776; neighbours 1 S at 1.46 Å, 1 In at 2.20 Å, 1 Na at 2.67 Å
O ×4 at 0.2550 0.1652 0.9374; neighbours 1 S at 1.48 Å, 1 Hf at 2.11 Å
O ×4 at 0.2991 0.8317 0.9187; neighbours 1 S at 1.50 Å, 1 Hf at 2.16 Å, 1 Na at 2.59 Å
O ×4 at 0.4235 0.0615 0.9214; neighbours 1 Si at 1.63 Å, 1 Hf at 2.01 Å, 1 Na at 2.33 Å
O ×4 at 0.4065 0.8874 0.7479; neighbours 1 Si at 1.60 Å, 1 In at 1.99 Å, 1 Na at 2.25 Å
O ×4 at 0.3506 0.1878 0.7529; neighbours 1 S at 1.47 Å, 1 In at 2.26 Å, 1 Na at 2.52 Å
O ×4 at 0.2221 0.9448 0.7517; neighbours 1 S at 1.45 Å, 1 In at 2.25 Å, 1 Na at 2.83 Å
Volume 253.5 Å³ per formula unit, formation energy -41.82 eV per formula unit

Na8In2Hf2Si5SO24
Space group P1 (No. 1), 126 atoms in the conventional cell
Cell: a = 9.083 Å, b = 9.105 Å, c = 22.086 Å, α = 90.06 °, β = 90.71 °, γ = 119.90 °
Na: neighbours 5 to 8 O at 2.29–3.04 Å
Hf: neighbours 6 O at 1.94–2.40 Å
In: neighbours 6 O at 2.03–2.64 Å
Si: neighbours 4 O at 1.60–1.65 Å
S: neighbours 4 O at 1.46–1.49 Å
O: neighbours 0 to 1 Si at 1.60–1.65 Å, 0 to 1 In at 2.03–2.64 Å, 1 to 4 Na at 2.29–3.04 Å, 0 to 1 Hf at 1.94–2.40 Å, 0 to 1 S at 1.46–1.49 Å
Volume 527.7 Å³ per formula unit, formation energy -113.88 eV per formula unit

Na2In4Hf4Si3S9O48
Space group P1 (No. 1), 210 atoms in the conventional cell
Cell: a = 8.665 Å, b = 15.043 Å, c = 23.003 Å, α = 90.20 °, β = 90.21 °, γ = 90.16 °
Na: neighbours 5 to 6 O at 2.27–2.96 Å
Hf: neighbours 6 O at 1.87–2.24 Å
In: neighbours 6 O at 1.95–2.30 Å
Si: neighbours 4 O at 1.58–1.66 Å
S: neighbours 4 O at 1.44–1.50 Å
O: neighbours 0 to 1 Si at 1.58–1.66 Å, 0 to 1 In at 1.95–2.30 Å, 0 to 1 Na at 2.27–2.96 Å, 0 to 1 Hf at 1.87–2.24 Å, 0 to 1 S at 1.44–1.50 Å
Volume 999.5 Å³ per formula unit, formation energy -156.18 eV per formula unit

SrInHfNbO6
Space group F-43m (No. 216), 40 atoms in the conventional cell
Cell: a = 8.131 Å
Sr ×4 at 0.7500 0.7500 0.2500; neighbours 12 O at 2.88 Å
Hf ×4 at 0.5000 0.5000 0.5000; neighbours 6 O at 2.08 Å
Nb ×4 at 0.5000 0.0000 0.5000; neighbours 6 O at 1.98 Å
In ×4 at 0.7500 0.7500 0.7500; neighbours 12 O at 2.88 Å
O ×24 at 0.7441 0.0000 0.5000; neighbours 1 Nb at 1.98 Å, 1 Hf at 2.08 Å, 2 Sr at 2.88 Å, 2 In at 2.88 Å
Volume 134.4 Å³ per formula unit, formation energy -29.40 eV per formula unit
Same arrangement of atoms: SrCaDyNbO6, KCaPrWO6, KTbEuGeO6, BaSrCeSnO6

HfNi2In
Space group Fm-3m (No. 225), 16 atoms in the conventional cell
Cell: a = 6.217 Å
Hf ×4 at 0.0000 0.5000 0.0000; neighbours 8 Ni at 2.69 Å, 6 In at 3.11 Å
In ×4 at 0.0000 0.5000 0.5000; neighbours 8 Ni at 2.69 Å, 6 Hf at 3.11 Å
Ni ×8 at 0.7500 0.2500 0.2500; neighbours 4 In at 2.69 Å, 4 Hf at 2.69 Å
Volume 60.1 Å³ per formula unit, formation energy -2.11 eV per formula unit
Same arrangement of atoms: CaTmHg2, Mg2CeHo, DyLuCu2

---

Relaxed crystal structures (±1.2 kcal/mol per atom)

### HfNi2In
Space group P4/mmm (No. 123), 4 atoms in the conventional cell
Cell: a = 3.191 Å, c = 6.133 Å
Hf ×1; neighbours 8 Ni at 2.66 Å, 2 In at 3.07 Å, 4 Hf at 3.19 Å
In ×1; neighbours 8 Ni at 2.80 Å, 2 Hf at 3.07 Å, 4 In at 3.19 Å
Ni ×2; neighbours 4 Hf at 2.66 Å, 4 In at 2.80 Å, 1 Ni at 2.82 Å
Volume 62.5 Å³ per formula unit, formation energy -38 kcal/mol
Same arrangement of atoms: Be2CoCu

---

### In2Hf2SiS5O24
Space group P1 (No. 1), 102 atoms in the conventional cell
Cell: a = 8.660 Å, b = 8.677 Å, c = 22.820 Å, α = 89.88 °, β = 89.89 °, γ = 60.16 °
Hf: neighbours 6 O at 1.88–2.23 Å
In: neighbours 6 O at 1.96–2.20 Å
Si: neighbours 4 O at 1.59–1.65 Å
S: neighbours 4 O at 1.45–1.49 Å
O: neighbours 0 to 1 S at 1.45–1.49 Å, 0 to 1 In at 1.96–2.20 Å, 0 to 1 Hf at 1.88–2.23 Å, 0 to 1 Si at 1.59–1.65 Å
Volume 495.8 Å³ per formula unit, formation energy -1680 kcal/mol

---

### SrInHfSbO6
Space group F-43m (No. 216), 40 atoms in the conventional cell
Cell: a = 8.093 Å
Sr ×4; neighbours 12 O at 2.86 Å
Hf ×4; neighbours 6 O at 2.07 Å
In ×4; neighbours 12 O at 2.86 Å
Sb ×4; neighbours 6 O at 1.98 Å
O ×24; neighbours 1 Sb at 1.98 Å, 1 Hf at 2.07 Å, 2 In at 2.86 Å, 2 Sr at 2.86 Å
Volume 132.5 Å³ per formula unit, formation energy -579 kcal/mol
Same arrangement of atoms: SrCaYVO6, KSrBiZrO6, ZnPrEuNbO6, BaCaCeHfO6

---

### SrInHfTiO6
Space group F-43m (No. 216), 40 atoms in the conventional cell
Cell: a = 7.969 Å
Sr ×4; neighbours 12 O at 2.82 Å
Hf ×4; neighbours 6 O at 2.05 Å
Ti ×4; neighbours 6 O at 1.94 Å
In ×4; neighbours 12 O at 2.82 Å
O ×24; neighbours 1 Ti at 1.94 Å, 1 Hf at 2.05 Å, 2 Sr at 2.82 Å, 2 In at 2.82 Å
Volume 126.5 Å³ per formula unit, formation energy -683 kcal/mol
Same arrangement of atoms: KLaYBiO6, CaEuHfZrO6, BaHfZrSnO6, CaEuGaHfO6

---

### HfPd2In
Space group P4/mmm (No. 123), 4 atoms in the conventional cell
Cell: a = 3.334 Å, c = 6.310 Å
Hf ×1; neighbours 8 Pd at 2.78 Å, 2 In at 3.15 Å, 4 Hf at 3.33 Å
In ×1; neighbours 8 Pd at 2.90 Å, 2 Hf at 3.15 Å, 4 In at 3.33 Å
Pd ×2; neighbours 4 Hf at 2.78 Å, 4 In at 2.90 Å, 6 Pd at 2.95–3.36 Å
Volume 70.1 Å³ per formula unit, formation energy -68 kcal/mol
Same arrangement of atoms: Ta2MnRu, HfPt2In, Zr2MnOs, TiNi2Al

---

### Hf2Pd2In
Space group P4/mbm (No. 127), 10 atoms in the conventional cell
Cell: a = 7.421 Å, c = 3.361 Å
Hf ×4; neighbours 6 Pd at 2.71–2.79 Å, 4 In at 3.23 Å, 7 Hf at 3.36–3.91 Å
In ×2; neighbours 4 Pd at 2.91 Å, 8 Hf at 3.23 Å, 2 In at 3.36 Å
Pd ×4; neighbours 6 Hf at 2.71–2.79 Å, 3 Pd at 2.72–3.36 Å, 2 In at 2.91 Å
Volume 92.5 Å³ per formula unit, formation energy -85 kcal/mol

---

### HfPd2In
Space group Fm-3m (No. 225), 16 atoms in the conventional cell
Cell: a = 6.479 Å
Hf ×4; neighbours 8 Pd at 2.81 Å, 6 In at 3.24 Å
In ×4; neighbours 8 Pd at 2.81 Å, 6 Hf at 3.24 Å
Pd ×8; neighbours 4 In at 2.81 Å, 4 Hf at 2.81 Å, 6 Pd at 3.24 Å
Volume 68.0 Å³ per formula unit, formation energy -76 kcal/mol
Same arrangement of atoms: Nb2TcRe, MgWOs2, Y2IrAg, Sc2OsPt

---

### Hf5Rh2In4
Space group Pbam (No. 55), 22 atoms in the conventional cell
Cell: a = 7.522 Å, b = 17.294 Å, c = 3.323 Å
Hf ×4; neighbours 4 Rh at 2.73–2.79 Å, 6 In at 3.08–3.18 Å, 7 Hf at 3.32–4.31 Å
Hf ×4; neighbours 2 Rh at 2.66 Å, 6 In at 3.04–3.08 Å, 6 Hf at 3.05–3.78 Å
Hf ×2; neighbours 8 In at 3.04–3.11 Å, 6 Hf at 3.05–4.31 Å
In ×4; neighbours 1 Rh at 2.85 Å, 8 Hf at 3.04–3.15 Å, 3 In at 3.06–3.32 Å
In ×4; neighbours 2 Rh at 2.85–3.03 Å, 3 In at 3.06–3.32 Å, 8 Hf at 3.06–3.18 Å
Rh ×4; neighbours 6 Hf at 2.66–2.79 Å, 3 In at 2.85–3.03 Å, 2 Rh at 3.32 Å
Volume 216.2 Å³ per formula unit, formation energy -148 kcal/mol